Sr6FeTi3O14 polymorphs (calculated, machine-learned potential, ±16 kJ/mol)

1) P4bm, 303.0 Å³ per formula unit, relative energy 0.0 kJ/mol; a = 5.488 Å, c = 20.118 Å
   Sr: 9 to 12 O at 2.46–2.76 Å
   Ti: 6 O at 1.94–1.98 Å
   Fe: 6 O at 1.84–2.04 Å
   O: 0 to 2 Fe at 1.84–2.04 Å, 4 to 5 Sr at 2.46–2.76 Å, 0 to 2 Ti at 1.94–1.98 Å
2) Cm, 302.8 Å³ per formula unit, relative energy 1.6 kJ/mol; a = 15.509 Å, b = 7.755 Å, c = 20.141 Å, β = 90.0 °
   Sr: 9 to 12 O at 2.42–2.77 Å
   Ti: 6 O at 1.91–2.01 Å
   Fe: 6 O at 1.86–2.03 Å
   O: 0 to 2 Fe at 1.86–2.03 Å, 4 to 5 Sr at 2.42–2.77 Å, 0 to 2 Ti at 1.91–2.01 Å
3) P4mm, 302.5 Å³ per formula unit, relative energy 2.3 kJ/mol; a = 3.877 Å, c = 20.127 Å
   Sr: 9 to 12 O at 2.46–2.76 Å
   Ti: 6 O at 1.94–1.98 Å
   Fe: 6 O at 1.90–1.94 Å
   O: 0 to 2 Fe at 1.90–1.94 Å, 4 to 5 Sr at 2.46–2.76 Å, 0 to 2 Ti at 1.94–1.98 Å
4) Amm2, 302.6 Å³ per formula unit, relative energy 2.2 kJ/mol; a = 3.877 Å, b = 7.755 Å, c = 40.258 Å
   Sr: 9 to 12 O at 2.46–2.77 Å
   Ti: 6 O at 1.94–1.99 Å
   Fe: 6 O at 1.89–1.97 Å
   O: 0 to 2 Fe at 1.89–1.97 Å, 4 to 5 Sr at 2.46–2.77 Å, 0 to 2 Ti at 1.94–1.99 Å

* * *

Sr6MgTe8O22 polymorphs (±7 meV/atom)

A) P1, 605.3 Å³ per formula unit, energy above the lowest 35 meV/atom
   Sr: 7 to 9 O at 2.35–3.21 Å
   Mg: 5 O at 1.92–2.12 Å
   Te: 3 to 4 O at 1.83–2.40 Å
   O: 1 to 2 Te at 1.83–2.40 Å, 1 to 3 Sr at 2.35–3.21 Å, 0 to 1 Mg at 1.92–2.12 Å
B) P1, 620.4 Å³ per formula unit, energy above the lowest 26 meV/atom
   Sr: 7 to 9 O at 2.39–3.20 Å
   Mg: 4 O at 1.96–2.06 Å
   Te: 3 to 4 O at 1.83–2.40 Å
   O: 1 to 2 Te at 1.83–2.40 Å, 0 to 3 Sr at 2.39–3.20 Å, 0 to 1 Mg at 1.96–2.06 Å
C) P1, 628.5 Å³ per formula unit, energy above the lowest 13 meV/atom
   Sr: 7 to 9 O at 2.40–3.35 Å
   Mg: 4 O at 1.97–2.16 Å
   Te: 2 to 4 O at 1.83–2.35 Å
   O: 1 to 2 Te at 1.83–2.35 Å, 1 to 3 Sr at 2.40–3.35 Å, 0 to 1 Mg at 1.97–2.16 Å
D) P1, 619.0 Å³ per formula unit, energy above the lowest 10 meV/atom
   Sr: 7 to 9 O at 2.38–3.22 Å
   Mg: 5 O at 1.97–2.27 Å
   Te: 2 to 4 O at 1.84–2.42 Å
   O: 1 to 2 Te at 1.84–2.42 Å, 0 to 1 Mg at 1.97–2.27 Å, 1 to 3 Sr at 2.38–3.22 Å
E) P1, 606.0 Å³ per formula unit, energy above the lowest 0 meV/atom
   Sr: 7 to 9 O at 2.40–3.27 Å
   Mg: 5 O at 2.01–2.16 Å
   Te: 2 to 4 O at 1.83–2.32 Å
   O: 1 to 2 Te at 1.83–2.32 Å, 1 to 3 Sr at 2.40–3.27 Å, 0 to 1 Mg at 2.01–2.16 Å
F) P1, 618.2 Å³ per formula unit, energy above the lowest 21 meV/atom
   Sr: 7 to 9 O at 2.40–3.33 Å
   Mg: 5 O at 1.90–2.33 Å
   Te: 2 to 4 O at 1.83–2.14 Å
   O: 1 to 2 Te at 1.83–2.14 Å, 1 to 3 Sr at 2.40–3.33 Å, 0 to 1 Mg at 1.90–2.33 Å